Relaxed crystal structures (calculated, machine-learned potential, ±5 kJ/mol per atom)

### HgMo6S12
Space group P1 (No. 1), 19 atoms in the conventional cell
Cell: a = 6.104 Å, b = 7.146 Å, c = 9.344 Å, α = 81.95 °, β = 88.80 °, γ = 81.91 °
Hg ×1; neighbours 5 S at 2.36–3.18 Å
Mo ×1; neighbours 4 S at 2.26–2.32 Å, 2 Mo at 2.71–2.78 Å
Mo ×1; neighbours 6 S at 2.29–3.17 Å, 2 Mo at 2.74–2.81 Å
Mo ×1; neighbours 5 S at 2.38–2.46 Å, 2 Mo at 2.62–2.71 Å
Mo ×1; neighbours 5 S at 2.29–2.46 Å, 2 Mo at 2.74 Å
Mo ×1; neighbours 5 S at 2.36–2.70 Å, 2 Mo at 2.62–2.78 Å
Mo ×1; neighbours 6 S at 2.36–2.52 Å, 2 Mo at 2.75–2.81 Å
S ×1; neighbours 2 Mo at 2.26–2.37 Å
S ×1; neighbours 2 Mo at 2.31–2.36 Å
S ×1; neighbours 3 Mo at 2.29–2.45 Å
S ×1; neighbours 2 Mo at 2.29–2.46 Å
S ×1; neighbours 3 Mo at 2.32–2.51 Å
S ×1; neighbours 1 S at 2.15 Å, 3 Mo at 2.34–3.17 Å, 1 Hg at 3.18 Å
S ×1; neighbours 3 Mo at 2.32–2.38 Å
S ×1; neighbours 3 Mo at 2.32–2.42 Å, 1 Hg at 3.00 Å
S ×1; neighbours 3 Mo at 2.38–2.70 Å, 1 Hg at 2.99 Å
S ×1; neighbours 1 S at 2.15 Å, 3 Mo at 2.44–2.52 Å
S ×1; neighbours 1 Hg at 2.39 Å, 2 Mo at 2.46 Å
S ×1; neighbours 1 Hg at 2.36 Å, 2 Mo at 2.41–2.51 Å
Volume 399.5 Å³ per formula unit, formation energy -702 kJ/mol

---

### HgMo6S8
Space group R-3 (No. 148), 45 atoms in the conventional cell
Cell: a = 9.401 Å, c = 10.649 Å
Hg ×3; neighbours 8 S at 2.38–3.19 Å
Mo ×18; neighbours 5 S at 2.40–2.48 Å, 4 Mo at 2.72–2.76 Å
S ×6; neighbours 1 Hg at 2.38 Å, 3 Mo at 2.40 Å
S ×18; neighbours 4 Mo at 2.41–2.48 Å, 1 Hg at 3.19 Å
Volume 271.7 Å³ per formula unit, formation energy -1014 kJ/mol

---

### HgN2
Space group P1 (No. 1), 6 atoms in the conventional cell
Cell: a = 5.961 Å, b = 6.014 Å, c = 6.165 Å, α = 61.31 °, β = 61.15 °, γ = 89.54 °
Hg ×1
Hg ×1
N ×1; neighbours 1 N at 1.10 Å
N ×1; neighbours 1 N at 1.10 Å
N ×1; neighbours 1 N at 1.10 Å
N ×1; neighbours 1 N at 1.10 Å
Volume 81.2 Å³ per formula unit, formation energy 36 kJ/mol

---

### Na2HgP6N2O18
Space group C2/c (No. 15), 116 atoms in the conventional cell
Cell: a = 13.023 Å, b = 8.012 Å, c = 15.329 Å, β = 95.42 °
Na ×8; neighbours 5 O at 2.29–2.47 Å
Hg ×4; neighbours 6 O at 2.27–2.50 Å
P ×8; neighbours 4 O at 1.46–1.60 Å
P ×8; neighbours 4 O at 1.47–1.64 Å
P ×8; neighbours 4 O at 1.46–1.64 Å
N ×8; neighbours 1 N at 1.22 Å, 1 O at 1.41 Å
O ×8; neighbours 2 P at 1.60 Å
O ×8; neighbours 1 P at 1.49 Å, 1 Hg at 2.31 Å, 1 Na at 2.47 Å
O ×8; neighbours 1 P at 1.46 Å, 1 Na at 2.36 Å, 1 Hg at 2.50 Å
O ×8; neighbours 1 N at 1.41 Å, 1 P at 1.60 Å
O ×8; neighbours 1 P at 1.48 Å, 1 Hg at 2.27 Å
O ×8; neighbours 1 P at 1.47 Å, 2 Na at 2.29–2.32 Å
O ×8; neighbours 2 P at 1.55–1.64 Å
O ×8; neighbours 1 P at 1.46 Å, 1 Na at 2.34 Å
O ×8; neighbours 2 P at 1.56–1.64 Å
Volume 398.1 Å³ per formula unit, formation energy -5412 kJ/mol

---

### Hg3N2O8
Space group Pbca (No. 61), 104 atoms in the conventional cell
Cell: a = 6.949 Å, b = 13.453 Å, c = 15.221 Å
Hg ×8; neighbours 6 O at 2.05–2.74 Å
Hg ×8; neighbours 5 O at 2.03–2.72 Å
Hg ×8; neighbours 5 O at 2.06–2.72 Å
N ×8; neighbours 3 O at 1.25 Å
N ×8; neighbours 3 O at 1.25 Å
O ×8; neighbours 1 N at 1.25 Å, 1 Hg at 2.73 Å
O ×8; neighbours 1 N at 1.25 Å, 1 Hg at 2.72 Å
O ×8; neighbours 3 Hg at 2.03–2.05 Å
O ×8; neighbours 1 N at 1.25 Å, 2 Hg at 2.68–2.72 Å
O ×8; neighbours 1 N at 1.26 Å, 2 Hg at 2.65–2.74 Å
O ×8; neighbours 1 N at 1.25 Å, 2 Hg at 2.70–2.72 Å
O ×8; neighbours 1 N at 1.26 Å, 2 Hg at 2.61–2.66 Å
O ×8; neighbours 3 Hg at 2.05–2.07 Å
Volume 177.9 Å³ per formula unit, formation energy -477 kJ/mol

---

### HgNO2
Space group P2_1/c (No. 14), 16 atoms in the conventional cell
Cell: a = 4.334 Å, b = 10.474 Å, c = 6.134 Å, β = 109.44 °
Hg ×4; neighbours 3 O at 2.21–2.78 Å, 1 Hg at 2.53 Å
N ×4; neighbours 2 O at 1.23–1.28 Å
O ×4; neighbours 1 N at 1.28 Å, 2 Hg at 2.21–2.78 Å
O ×4; neighbours 1 N at 1.23 Å, 1 Hg at 2.65 Å
Volume 65.6 Å³ per formula unit, formation energy -65 kJ/mol